# Mixtures of solids and their lowest-energy products at 0 K (calculated, machine-learned potential)

AlCl3 + Pd: no products of lower energy found

CCl3 + Pm -> C + PmCl3
Formation energies (kJ/mol): CCl3 -110.5; Pm 0.0; C 0.0; PmCl3 -970.2.
ΔE = 1×(0.0) + 1×(-970.2) − 1×(-110.5) − 1×(0.0) ≈ -860 ± 10 kJ/mol

PI3 + PrI3: no products of lower energy found


PCl3 + CuCl2: no products of lower energy found
Hg2Br2 + Mg -> 2 Hg + MgBr2   -77 ± 2 kcal/mol
TbN + TmN: no products of lower energy found
BBr3 + CoBr2: no products of lower energy found
PdS + ThS2: no products of lower energy found
XeF6 + 3 Ba -> Xe + 3 BaF2   -790 ± 5 kcal/mol
Ac2S3 + CeS2: no products of lower energy found
2 TlF3 + 3 Zn -> 2 Tl + 3 ZnF2   -203 ± 5 kcal/mol
HoN + Sr: no products of lower energy found
ZrBr4 + CoBr2: no products of lower energy found


3 Ag2Se + 2 Y -> 6 Ag + Y2Se3
Formation energies (kcal/mol): Ag2Se -9.9; Y 0.0; Ag 0.0; Y2Se3 -253.3.
ΔE = 6×(0.0) + 1×(-253.3) − 3×(-9.9) − 2×(0.0) ≈ -224 ± 10 kcal/mol

2 PuS2 + Cs2S -> 2 CsS + Pu2S3
Formation energies (kcal/mol): PuS2 -124.7; Cs2S -86.3; CsS -53.7; Pu2S3 -250.6.
ΔE = 2×(-53.7) + 1×(-250.6) − 2×(-124.7) − 1×(-86.3) ≈ -22 ± 5 kcal/mol

LaBr3 + Pa: no products of lower energy found


3 MoSe2 + 4 Np = 3 Mo + 2 Np2Se3
Formation energies (kJ/mol): MoSe2 -221.0; Np 0.0; Mo 0.0; Np2Se3 -869.3.
ΔE = 3×(0.0) + 2×(-869.3) − 3×(-221.0) − 4×(0.0) ≈ -1076 ± 50 kJ/mol

AcI3 + BiI3: no products of lower energy found

PtF4 + 4 K = Pt + 4 KF
Formation energies (kJ/mol): PtF4 -604.6; K 0.0; Pt 0.0; KF -568.1.
ΔE = 1×(0.0) + 4×(-568.1) − 1×(-604.6) − 4×(0.0) ≈ -1668 ± 17 kJ/mol